## Polymorphs of CaNi2S4 (computed, from a machine-learned potential, ±7 meV/atom)

1) I4_1/amd, 136.4 Å³ per formula unit, energy above the lowest 124 meV/atom
   Ca: 4 S at 2.64 Å
   Ni: 6 S at 2.27–2.66 Å
   S: 3 Ni at 2.27–2.66 Å, 1 Ca at 2.64 Å

2) Imma, 132.1 Å³ per formula unit, energy above the lowest 0 meV/atom
   Ca: 6 S at 2.69 Å
   Ni: 6 S at 2.33–2.35 Å
   Ni: 6 S at 2.39–2.45 Å
   S: 3 Ni at 2.33–2.39 Å, 1 Ca at 2.70 Å
   S: 3 Ni at 2.35–2.45 Å, 2 Ca at 2.69 Å